# Crystal structures (computed, ±0.05 eV/atom)

SmEuCrSnO6
Space group F-43m (No. 216), 40 atoms in the conventional cell
Cell: a = 7.850 Å
Sm ×4 at 0.0000 0.0000 0.0000; neighbours 12 O at 2.78 Å
Eu ×4 at 0.5000 0.5000 0.5000; neighbours 12 O at 2.78 Å
Cr ×4 at 0.7500 0.2500 0.2500; neighbours 6 O at 1.93 Å
Sn ×4 at 0.2500 0.7500 0.7500; neighbours 6 O at 1.99 Å
O ×24 at 0.2500 0.4960 0.7500; neighbours 1 Cr at 1.93 Å, 1 Sn at 1.99 Å, 2 Sm at 2.78 Å, 2 Eu at 2.78 Å
Volume 120.9 Å³ per formula unit, formation energy -2.726 eV/atom

HoFe4Ge2
Space group P4_2/mnm (No. 136), 14 atoms in the conventional cell
Cell: a = 7.285 Å, c = 3.843 Å
Ho ×2 at 0.5000 0.5000 0.0000; neighbours 6 Ge at 2.93 Å, 12 Fe at 3.17–3.28 Å, 2 Ho at 3.84 Å
Fe ×8 at 0.0906 0.6463 0.0000; neighbours 4 Ge at 2.44–3.27 Å, 6 Fe at 2.51–2.71 Å, 3 Ho at 3.17–3.28 Å
Ge ×4 at 0.7850 0.7850 0.0000; neighbours 8 Fe at 2.44–3.27 Å, 3 Ho at 2.93 Å
Volume 102.0 Å³ per formula unit, formation energy -0.310 eV/atom

RbV2SeO7
Space group Pnma (No. 62), 44 atoms in the conventional cell
Cell: a = 18.099 Å, b = 5.433 Å, c = 7.090 Å
Rb ×4 at 0.5363 0.7500 0.7441; neighbours 11 O at 2.82–3.52 Å
V ×4 at 0.6191 0.7500 0.2280; neighbours 6 O at 1.61–2.19 Å
V ×4 at 0.3130 0.7500 0.0622; neighbours 4 O at 1.65–1.85 Å
Se ×4 at 0.1511 0.2500 0.0209; neighbours 3 O at 1.68–1.74 Å
O ×4 at 0.5366 0.7500 0.1417; neighbours 1 V at 1.61 Å, 3 Rb at 2.82–3.13 Å
O ×8 at 0.5960 0.4875 0.4231; neighbours 1 Se at 1.68 Å, 1 V at 2.03 Å, 2 Rb at 2.89–2.97 Å
O ×8 at 0.3345 0.0034 0.9370; neighbours 2 V at 1.68–1.97 Å, 1 Rb at 3.52 Å
O ×4 at 0.7752 0.2500 0.8781; neighbours 2 V at 1.65–2.19 Å
O ×4 at 0.8687 0.7500 0.2188; neighbours 1 Se at 1.74 Å, 1 V at 1.85 Å, 2 Rb at 3.22 Å
Volume 174.3 Å³ per formula unit, formation energy -2.064 eV/atom

Mg2Lu3MnS8
Space group C2/m (No. 12), 28 atoms in the conventional cell
Cell: a = 13.223 Å, b = 7.580 Å, c = 7.490 Å, β = 123.77 °
Lu ×4 at 0.7500 0.7500 0.5000; neighbours 6 S at 2.63–2.69 Å
Lu ×2 at 0.0000 0.0000 0.0000; neighbours 6 S at 2.64–2.67 Å
Mg ×4 at 0.8786 0.5000 0.1332; neighbours 4 S at 2.41–2.50 Å
Mn ×2 at 0.0000 0.0000 0.5000; neighbours 6 S at 2.43–2.76 Å
S ×8 at 0.0058 0.7722 0.2779; neighbours 1 Mn at 2.43 Å, 1 Mg at 2.50 Å, 2 Lu at 2.67–2.69 Å
S ×4 at 0.2489 0.5000 0.2551; neighbours 1 Mg at 2.42 Å, 2 Lu at 2.63 Å, 1 Mn at 2.76 Å
S ×4 at 0.7603 0.0000 0.7543; neighbours 1 Mg at 2.41 Å, 3 Lu at 2.64 Å
Volume 312.1 Å³ per formula unit, formation energy -1.865 eV/atom